## Relaxed crystal structures (computed, from a machine-learned potential, ±0.7 kcal/mol per atom)

### Na3Ca18FeP14O56
Space group P1 (No. 1), 92 atoms in the conventional cell
Cell: a = 10.327 Å, b = 10.334 Å, c = 13.687 Å, α = 89.98 °, β = 67.91 °, γ = 60.16 °
Na: neighbours 6 to 8 O at 2.35–2.93 Å
Ca: neighbours 6 to 9 O at 2.24–3.09 Å
Fe: neighbours 6 O at 1.99–2.04 Å
P: neighbours 4 O at 1.51–1.59 Å
O: neighbours 1 P at 1.51–1.59 Å, 1 to 3 Ca at 2.24–3.09 Å, 0 to 2 Na at 2.35–2.93 Å, 0 to 1 Fe at 1.99–2.04 Å
Volume 1141.9 Å³ per formula unit, formation energy -6689 kcal/mol

### Na2CaFe2P3O12
Space group Cc (No. 9), 80 atoms in the conventional cell
Cell: a = 12.171 Å, b = 12.621 Å, c = 6.462 Å, β = 114.67 °
Na ×4 at 0.4929 0.4751 0.7414; neighbours 7 O at 2.40–2.97 Å
Na ×4 at 0.5087 0.0030 0.9991; neighbours 7 O at 2.27–3.04 Å
Ca ×4 at 0.5031 0.7706 0.7647; neighbours 8 O at 2.32–3.00 Å
Fe ×4 at 0.2254 0.1606 0.6378; neighbours 6 O at 1.97–2.07 Å
Fe ×4 at 0.7690 0.8441 0.3505; neighbours 6 O at 2.02–2.30 Å
P ×4 at 0.4967 0.2239 0.7504; neighbours 4 O at 1.53–1.54 Å
P ×4 at 0.7641 0.8945 0.8696; neighbours 4 O at 1.52–1.56 Å
P ×4 at 0.2412 0.0994 0.1337; neighbours 4 O at 1.51–1.55 Å
O ×4 at 0.4030 0.1515 0.7828; neighbours 1 P at 1.54 Å, 1 Fe at 1.97 Å, 1 Na at 2.37 Å, 1 Ca at 3.00 Å
O ×4 at 0.5868 0.8493 0.2128; neighbours 1 P at 1.53 Å, 1 Fe at 2.02 Å, 2 Na at 2.34–3.04 Å, 1 Ca at 2.82 Å
O ×4 at 0.6336 0.9149 0.8306; neighbours 1 P at 1.52 Å, 2 Na at 2.29–2.47 Å, 1 Ca at 2.34 Å
O ×4 at 0.3738 0.0844 0.1895; neighbours 1 P at 1.51 Å, 2 Na at 2.27–2.64 Å, 1 Ca at 2.33 Å
O ×4 at 0.4457 0.2982 0.5442; neighbours 1 P at 1.53 Å, 1 Fe at 2.07 Å, 1 Ca at 2.36 Å, 1 Na at 2.52 Å
O ×4 at 0.5517 0.7069 0.4668; neighbours 1 P at 1.54 Å, 1 Fe at 2.02 Å, 1 Ca at 2.38 Å, 1 Na at 2.65 Å
O ×4 at 0.7615 0.8215 0.6728; neighbours 1 P at 1.56 Å, 2 Fe at 2.07–2.14 Å
O ×4 at 0.2271 0.1660 0.3229; neighbours 1 P at 1.55 Å, 2 Fe at 2.05–2.30 Å
O ×4 at 0.8319 0.9970 0.8714; neighbours 1 P at 1.53 Å, 1 Fe at 2.13 Å, 2 Na at 2.40–2.45 Å
O ×4 at 0.1743 0.9927 0.1077; neighbours 1 P at 1.55 Å, 1 Fe at 2.02 Å, 2 Na at 2.48–2.72 Å
O ×4 at 0.1764 0.1599 0.9055; neighbours 1 P at 1.55 Å, 1 Fe at 2.05 Å, 1 Ca at 2.37 Å
O ×4 at 0.8335 0.8359 0.0959; neighbours 1 P at 1.54 Å, 1 Fe at 2.10 Å, 1 Ca at 2.32 Å, 1 Na at 2.97 Å
Volume 225.5 Å³ per formula unit, formation energy -1182 kcal/mol

### NaCaPrFeO6
Space group F-43m (No. 216), 40 atoms in the conventional cell
Cell: a = 7.917 Å
Na ×4 at 0.0000 0.0000 0.5000; neighbours 12 O at 2.80 Å
Ca ×4 at 0.7500 0.7500 0.7500; neighbours 6 O at 2.15 Å
Pr ×4 at 0.0000 0.0000 0.0000; neighbours 12 O at 2.80 Å
Fe ×4 at 0.2500 0.7500 0.7500; neighbours 6 O at 1.81 Å
O ×24 at 0.5216 0.2500 0.7500; neighbours 1 Fe at 1.81 Å, 1 Ca at 2.15 Å, 2 Na at 2.80 Å, 2 Pr at 2.80 Å
Volume 124.0 Å³ per formula unit, formation energy -473 kcal/mol
Same arrangement of atoms: BaSrEuWO6, SrGdZrTiO6, BaLaMnTaO6, NaHfSnWO6